## Crystal structures (computed, from a machine-learned potential, ±1.5 kcal/mol per atom)

### KTl4Co10Se10
Space group I4/mmm (No. 139), 50 atoms in the conventional cell
Cell: a = 3.819 Å, c = 67.270 Å
K ×2 at 0.0000 0.0000 0.0000; neighbours 8 Se at 3.33 Å
Tl ×4 at 0.0000 0.0000 0.6000; neighbours 8 Se at 3.35 Å
Tl ×4 at 0.5000 0.5000 0.7001; neighbours 8 Se at 3.35 Å
Co ×8 at 0.5000 0.0000 0.5498; neighbours 4 Se at 2.36 Å
Co ×8 at 0.0000 0.5000 0.6501; neighbours 4 Se at 2.36 Å
Co ×4 at 0.5000 0.0000 0.7500; neighbours 4 Se at 2.36 Å
Se ×4 at 0.0000 0.0000 0.5291; neighbours 4 Co at 2.36 Å, 4 K at 3.33 Å
Se ×4 at 0.5000 0.5000 0.6296; neighbours 4 Co at 2.36 Å, 4 Tl at 3.35 Å
Se ×4 at 0.0000 0.0000 0.7295; neighbours 4 Co at 2.36 Å, 4 Tl at 3.35 Å
Se ×4 at 0.5000 0.5000 0.8294; neighbours 4 Co at 2.36 Å, 4 Tl at 3.35 Å
Se ×4 at 0.0000 0.0000 0.9295; neighbours 4 Co at 2.37 Å, 4 Tl at 3.35 Å
Volume 490.6 Å³ per formula unit, formation energy -193 kcal/mol

### AgClO4
Space group I-42m (No. 121), 12 atoms in the conventional cell
Cell: a = 4.943 Å, c = 6.662 Å
Ag ×2 at 0.0000 0.0000 0.0000; neighbours 8 O at 2.48–2.74 Å
Cl ×2 at 0.0000 0.0000 0.5000; neighbours 4 O at 1.44 Å
O ×8 at 0.3329 0.3329 0.1274; neighbours 1 Cl at 1.44 Å, 2 Ag at 2.48–2.74 Å
Volume 81.4 Å³ per formula unit, formation energy -11 kcal/mol
Same arrangement of atoms: KBF4

### U3Rh4Sn13
Space group Pm-3n (No. 223), 40 atoms in the conventional cell
Cell: a = 9.588 Å
U ×6 at 0.5000 0.7500 0.0000; neighbours 12 Sn at 3.34–3.39 Å, 4 Rh at 3.39 Å, 2 U at 4.79 Å
Sn ×24 at 0.0000 0.8481 0.6898; neighbours 2 Rh at 2.64 Å, 4 Sn at 2.91–3.31 Å, 3 U at 3.34–3.39 Å
Sn ×2 at 0.5000 0.5000 0.5000; neighbours 12 Sn at 3.31 Å
Rh ×8 at 0.7500 0.7500 0.7500; neighbours 6 Sn at 2.64 Å, 3 U at 3.39 Å
Volume 440.8 Å³ per formula unit, formation energy -209 kcal/mol
Same arrangement of atoms: Pr3Rh4Pb13, Ce3Ir4Sn13, Gd3Co4Sn13, Pr3Ru4Sn13

### Mg6LaGa
Space group Amm2 (No. 38), 16 atoms in the conventional cell
Cell: a = 4.849 Å, b = 6.044 Å, c = 13.323 Å
La ×2 at 0.5000 0.5000 0.6978; neighbours 2 Ga at 3.16 Å, 14 Mg at 3.27–4.06 Å, 2 La at 4.85 Å
Mg ×4 at 0.5000 0.7563 0.9364; neighbours 8 Mg at 2.95–3.46 Å, 1 Ga at 2.99 Å, 2 La at 3.54–3.78 Å
Mg ×4 at 0.0000 0.2506 0.5737; neighbours 2 Ga at 2.95 Å, 6 Mg at 3.01–3.24 Å, 2 La at 3.30 Å
Mg ×2 at 0.0000 0.5000 0.8628; neighbours 8 Mg at 3.04–3.19 Å, 2 La at 3.27 Å
Mg ×2 at 0.0000 0.0000 0.7883; neighbours 8 Mg at 3.18–3.46 Å, 2 Ga at 3.23 Å, 4 La at 4.06 Å
Ga ×2 at 0.5000 0.0000 0.6284; neighbours 8 Mg at 2.95–3.23 Å, 2 La at 3.16 Å
Volume 195.2 Å³ per formula unit, formation energy -16 kcal/mol

### NdW2Fe10
Space group Immm (No. 71), 26 atoms in the conventional cell
Cell: a = 4.752 Å, b = 8.599 Å, c = 8.684 Å
Nd ×2 at 0.5000 0.0000 0.5000; neighbours 18 Fe at 3.04–3.28 Å, 2 W at 3.10 Å, 2 Nd at 4.75 Å
Fe ×4 at 0.0000 0.7795 0.5000; neighbours 8 Fe at 2.49–2.75 Å, 2 W at 2.71 Å, 2 Nd at 3.04 Å
Fe ×4 at 0.5000 0.5000 0.7702; neighbours 8 Fe at 2.46–2.75 Å, 2 W at 2.62 Å, 2 Nd at 3.10 Å
Fe ×8 at 0.7500 0.7500 0.7500; neighbours 8 Fe at 2.38–2.65 Å, 2 W at 2.62 Å, 2 Nd at 3.28 Å
Fe ×4 at 0.5000 0.3588 0.5000; neighbours 9 Fe at 2.43–2.66 Å, 4 W at 2.94 Å, 1 Nd at 3.09 Å
W ×4 at 0.0000 0.5000 0.3565; neighbours 1 W at 2.49 Å, 12 Fe at 2.62–2.94 Å, 1 Nd at 3.10 Å
Volume 177.4 Å³ per formula unit, formation energy 21 kcal/mol

### Cd3B2O6
Space group P-1 (No. 2), 22 atoms in the conventional cell
Cell: a = 6.084 Å, b = 6.123 Å, c = 7.408 Å, α = 76.49 °, β = 80.80 °, γ = 82.44 °
Cd ×2 at 0.2703 0.9357 0.4409; neighbours 6 O at 2.24–2.36 Å
Cd ×2 at 0.6253 0.2398 0.9979; neighbours 5 O at 2.20–2.28 Å
Cd ×2 at 0.8671 0.5569 0.2946; neighbours 6 O at 2.15–2.41 Å
B ×2 at 0.6209 0.5647 0.6387; neighbours 3 O at 1.38 Å
B ×2 at 0.0882 0.1675 0.1272; neighbours 3 O at 1.36–1.39 Å
O ×2 at 0.6087 0.7564 0.4960; neighbours 1 B at 1.39 Å, 3 Cd at 2.25–2.41 Å
O ×2 at 0.4619 0.5287 0.7951; neighbours 1 B at 1.38 Å, 3 Cd at 2.27–2.36 Å
O ×2 at 0.3095 0.0724 0.1196; neighbours 1 B at 1.39 Å, 3 Cd at 2.24–2.32 Å
O ×2 at 0.7954 0.4016 0.6152; neighbours 1 B at 1.38 Å, 3 Cd at 2.30–2.34 Å
O ×2 at 0.9881 0.2559 0.9711; neighbours 1 B at 1.36 Å, 2 Cd at 2.15–2.20 Å
O ×2 at 0.9761 0.1738 0.3039; neighbours 1 B at 1.38 Å, 3 Cd at 2.24–2.36 Å
Volume 131.8 Å³ per formula unit, formation energy -510 kcal/mol

### MgMn2P2O10
Space group Fddd (No. 70), 120 atoms in the conventional cell, origin choice 2
Cell: a = 6.906 Å, b = 10.958 Å, c = 15.788 Å
Mg ×8 at 0.1250 0.1250 0.6250; neighbours 4 O at 2.17 Å
Mn ×16 at 0.2500 0.7500 0.5000; neighbours 6 O at 1.77–2.00 Å
P ×16 at 0.3750 0.8750 0.6647; neighbours 4 O at 1.53–1.55 Å
O ×32 at 0.0507 0.8649 0.5271; neighbours 1 P at 1.53 Å, 1 Mn at 1.91 Å
O ×16 at 0.8750 0.8750 0.7952; neighbours 2 Mn at 1.77 Å
O ×32 at 0.5981 0.0117 0.8575; neighbours 1 P at 1.55 Å, 1 Mn at 2.00 Å, 1 Mg at 2.17 Å
Volume 149.3 Å³ per formula unit, formation energy -773 kcal/mol

### F2
Space group Cmce (No. 64), 8 atoms in the conventional cell
Cell: a = 5.137 Å, b = 3.576 Å, c = 6.727 Å
F ×8 at 0.0000 0.0939 0.0921
Volume 30.9 Å³ per formula unit, formation energy -2 kcal/mol